## Relaxed crystal structures (calculated, from a machine-learned potential, ±1.2 kcal/mol per atom)

Co16InSb48
Space group C2/m (No. 12), 130 atoms in the conventional cell
Cell: a = 12.758 Å, b = 9.024 Å, c = 25.518 Å, β = 90.00 °
In ×2 at 0.0000 0.0000 0.5000; neighbours 12 Sb at 3.35–3.40 Å
Co ×8 at 0.4998 0.2506 0.3746; neighbours 6 Sb at 2.52 Å
Co ×8 at 0.5000 0.7500 0.1248; neighbours 6 Sb at 2.51 Å
Co ×8 at 0.7501 0.2498 0.2494; neighbours 6 Sb at 2.51 Å
Co ×4 at 0.7500 0.7500 0.0000; neighbours 6 Sb at 2.52 Å
Co ×4 at 0.2500 0.2500 0.5000; neighbours 6 Sb at 2.53 Å
Sb ×8 at 0.6655 0.1582 0.3321; neighbours 2 Co at 2.51 Å, 2 Sb at 2.85–2.97 Å
Sb ×8 at 0.1671 0.1582 0.0834; neighbours 2 Co at 2.52 Å, 2 Sb at 2.85–2.98 Å
Sb ×8 at 0.6675 0.1583 0.8344; neighbours 2 Co at 2.52 Å, 2 Sb at 2.86–2.98 Å
Sb ×8 at 0.1701 0.1592 0.5853; neighbours 2 Co at 2.53 Å, 2 Sb at 2.87–2.97 Å, 1 In at 3.39 Å
Sb ×8 at 0.5792 0.1644 0.4600; neighbours 2 Co at 2.53 Å, 2 Sb at 2.87–2.97 Å, 1 In at 3.35 Å
Sb ×8 at 0.5792 0.6652 0.2099; neighbours 2 Co at 2.51 Å, 2 Sb at 2.86–2.98 Å
Sb ×8 at 0.5792 0.1651 0.9606; neighbours 2 Co at 2.52 Å, 2 Sb at 2.85–2.98 Å
Sb ×8 at 0.5793 0.6646 0.7111; neighbours 2 Co at 2.52 Å, 2 Sb at 2.86–2.97 Å
Sb ×4 at 0.2559 0.0000 0.2924; neighbours 2 Co at 2.51 Å, 2 Sb at 2.85–2.98 Å
Sb ×4 at 0.7534 0.0000 0.0440; neighbours 2 Co at 2.52 Å, 2 Sb at 2.85–2.98 Å
Sb ×4 at 0.2530 0.0000 0.7950; neighbours 2 Co at 2.52 Å, 2 Sb at 2.85–2.97 Å
Sb ×4 at 0.7504 0.0000 0.5453; neighbours 2 Co at 2.53 Å, 2 Sb at 2.88–2.97 Å, 1 In at 3.39 Å
Sb ×4 at 0.4133 0.0000 0.3718; neighbours 2 Co at 2.52 Å, 2 Sb at 2.85–2.97 Å
Sb ×4 at 0.9121 0.0000 0.1227; neighbours 2 Co at 2.52 Å, 2 Sb at 2.85–2.97 Å
Sb ×4 at 0.4119 0.0000 0.8737; neighbours 2 Co at 2.52 Å, 2 Sb at 2.85–2.98 Å
Sb ×4 at 0.9095 0.0000 0.6254; neighbours 2 Co at 2.53 Å, 2 Sb at 2.88–2.98 Å, 1 In at 3.40 Å
Volume 1468.9 Å³ per formula unit, formation energy -332 kcal/mol

RbKO
Space group I4/mmm (No. 139), 24 atoms in the conventional cell
Cell: a = 11.912 Å, c = 5.500 Å
K ×8 at 0.8351 0.1649 0.0000; neighbours 2 O at 2.52 Å
Rb ×8 at 0.3590 0.0000 0.5000; neighbours 4 O at 2.85–2.94 Å
O ×8 at 0.2974 0.0000 0.0000; neighbours 2 K at 2.52 Å, 4 Rb at 2.85–2.94 Å
Volume 97.6 Å³ per formula unit, formation energy -69 kcal/mol

LiFeSe2O6
Space group I-42d (No. 122), 80 atoms in the conventional cell
Cell: a = 10.607 Å, c = 9.898 Å
Li ×8 at 0.2500 0.0647 0.3750; neighbours 4 O at 1.97 Å
Fe ×8 at 0.2102 0.2500 0.6250; neighbours 6 O at 1.98–2.02 Å
Se ×16 at 0.2261 0.5534 0.1611; neighbours 3 O at 1.68–1.71 Å
O ×16 at 0.4304 0.2083 0.2552; neighbours 1 Se at 1.70 Å, 1 Li at 1.97 Å, 1 Fe at 2.02 Å
O ×16 at 0.6819 0.1590 0.0038; neighbours 1 Se at 1.71 Å, 1 Li at 1.98 Å, 1 Fe at 2.02 Å
O ×16 at 0.4178 0.7928 0.4621; neighbours 1 Se at 1.68 Å, 1 Fe at 1.98 Å
Volume 139.2 Å³ per formula unit, formation energy -322 kcal/mol

Ag2Cr3TaS8
Space group P1 (No. 1), 28 atoms in the conventional cell
Cell: a = 6.089 Å, b = 7.118 Å, c = 12.544 Å, α = 73.62 °, β = 81.00 °, γ = 88.95 °
Ta ×1 at 0.0343 0.6026 0.7378; neighbours 6 S at 2.25–3.12 Å
Ta ×1 at 0.3173 0.0324 0.2718; neighbours 6 S at 2.26–2.69 Å
Cr ×1 at 0.8020 0.3255 0.2381; neighbours 6 S at 2.30–2.61 Å
Cr ×1 at 0.8959 0.9471 0.9999; neighbours 6 S at 2.43–2.48 Å
Cr ×1 at 0.3905 0.1883 0.0026; neighbours 6 S at 2.39–2.51 Å
Cr ×1 at 0.4866 0.8327 0.7569; neighbours 6 S at 2.29–2.58 Å
Cr ×1 at 0.4729 0.3174 0.7505; neighbours 6 S at 2.29–2.48 Å
Cr ×1 at 0.3041 0.5711 0.2439; neighbours 6 S at 2.30–2.68 Å
Ag ×1 at 0.7308 0.6896 0.4479; neighbours 4 S at 2.44–2.54 Å
Ag ×1 at 0.0060 0.1759 0.5549; neighbours 4 S at 2.42–2.52 Å
Ag ×1 at 0.8734 0.4633 0.9940; neighbours 6 S at 2.55–2.77 Å
Ag ×1 at 0.3947 0.7048 0.0014; neighbours 6 S at 2.58–2.73 Å
S ×1 at 0.9993 0.6424 0.1315; neighbours 3 Cr at 2.46–2.49 Å, 2 Ag at 2.62–2.66 Å
S ×1 at 0.2899 0.5044 0.8719; neighbours 1 Ta at 2.42 Å, 3 Cr at 2.43–2.58 Å, 2 Ag at 2.60–2.72 Å
S ×1 at 0.0347 0.1194 0.1209; neighbours 3 Cr at 2.40–2.61 Å, 1 Ta at 2.69 Å, 1 Ag at 2.77 Å
S ×1 at 0.2593 0.0315 0.8766; neighbours 4 Cr at 2.41–2.58 Å, 1 Ag at 2.61 Å
S ×1 at 0.6168 0.1293 0.6371; neighbours 2 Cr at 2.29 Å, 1 Ag at 2.42 Å
S ×1 at 0.1452 0.7451 0.3758; neighbours 1 Ta at 2.26 Å, 1 Cr at 2.41 Å, 1 Ag at 2.54 Å
S ×1 at 0.6887 0.6199 0.6582; neighbours 2 Cr at 2.42 Å, 1 Ta at 2.45 Å, 1 Ag at 2.51 Å
S ×1 at 0.0966 0.2764 0.3451; neighbours 2 Cr at 2.37–2.39 Å, 1 Ta at 2.47 Å, 1 Ag at 2.50 Å
S ×1 at 0.5794 0.4775 0.3530; neighbours 2 Cr at 2.30 Å, 1 Ag at 2.44 Å
S ×1 at 0.1905 0.3998 0.6357; neighbours 1 Ta at 2.29 Å, 1 Cr at 2.37 Å, 1 Ag at 2.48 Å
S ×1 at 0.6109 0.0363 0.3632; neighbours 1 Ta at 2.27 Å, 1 Cr at 2.40 Å, 1 Ag at 2.54 Å
S ×1 at 0.2231 0.8741 0.6274; neighbours 1 Ta at 2.25 Å, 1 Cr at 2.41 Å, 1 Ag at 2.52 Å
S ×1 at 0.7438 0.2379 0.8842; neighbours 3 Cr at 2.39–2.48 Å, 1 Ag at 2.59 Å, 1 Ta at 3.12 Å
S ×1 at 0.5298 0.9017 0.1236; neighbours 3 Cr at 2.40–2.68 Å, 1 Ta at 2.48 Å, 1 Ag at 2.58 Å
S ×1 at 0.7920 0.7915 0.8612; neighbours 2 Cr at 2.40–2.47 Å, 2 Ag at 2.55–2.73 Å, 1 Ta at 2.60 Å
S ×1 at 0.4916 0.3620 0.1349; neighbours 3 Cr at 2.42–2.48 Å, 1 Ta at 2.61 Å, 2 Ag at 2.66 Å
Volume 257.5 Å³ per formula unit, formation energy -212 kcal/mol


## Relaxed crystal structure (±0.03 eV per atom)

NaMg14SiO16
Space group P4mm (No. 99), 32 atoms in the conventional cell
Cell: a = 8.344 Å, c = 4.292 Å
Na ×1 at 0.5000 0.5000 0.0028
Mg ×2 at 0.0000 0.5000 0.0030
Mg ×4 at 0.0000 0.2513 0.5028
Mg ×4 at 0.5000 0.2539 0.5027
Mg ×4 at 0.2549 0.2549 0.0020
Si ×1 at 0.0000 0.0000 0.0154
O ×4 at 0.2326 0.0000 0.0020
O ×4 at 0.2338 0.5000 0.0029
O ×4 at 0.2474 0.2474 0.5031
O ×1 at 0.0000 0.0000 0.4029
O ×2 at 0.0000 0.5000 0.5035
O ×1 at 0.5000 0.5000 0.5028
Volume 298.8 Å³ per formula unit, formation energy -93.45 eV per formula unit
Same arrangement of atoms: LiMg14SiO16, KMg14SbO16